Mixtures of solids and their lowest-energy products at 0 K (computed, from a machine-learned potential)

Tl2O3 + Ac2O3: no products of lower energy found

RuF4 + 2 Co -> Ru + 2 CoF2
Formation energies (eV): RuF4 −8.230; Co 0.000; Ru 0.000; CoF2 −6.976.
ΔE = 1×(0.000) + 2×(−6.976) − 1×(−8.230) − 2×(0.000) ≈ −5.72 ± 0.14 eV

3 WCl4 + 4 Tm -> 3 W + 4 TmCl3
Formation energies (eV): WCl4 −4.838; Tm 0.000; W 0.000; TmCl3 −10.394.
ΔE = 3×(0.000) + 4×(−10.394) − 3×(−4.838) − 4×(0.000) ≈ −27.06 ± 0.4 eV